Polymorphs of CaAuBi (computed, ±0.5 kcal/mol)

a) P6_3mc, 75.8 Å³ per formula unit, relative energy 1.4 kcal/mol; a = 4.752 Å, c = 7.752 Å
   Ca (0.000, 0.000, 0.486): 6 Au at 3.07–3.71 Å, 6 Bi at 3.23–3.50 Å, 2 Ca at 3.88 Å
   Bi (0.667, 0.333, 0.206): 4 Au at 2.86–3.08 Å, 6 Ca at 3.23–3.50 Å
   Au (0.667, 0.333, 0.808): 4 Bi at 2.86–3.08 Å, 6 Ca at 3.07–3.71 Å
b) F-43m, 79.8 Å³ per formula unit, relative energy 0.0 kcal/mol; a = 6.834 Å
   Ca (0.000, 0.500, 0.000): 4 Au at 2.96 Å, 6 Bi at 3.42 Å
   Bi (0.000, 0.000, 0.000): 4 Au at 2.96 Å, 6 Ca at 3.42 Å
   Au (0.750, 0.750, 0.250): 4 Bi at 2.96 Å, 4 Ca at 2.96 Å


Polymorphs of Li2AuBi (±3 kJ/mol)

a) F-43m, 73.8 Å³ per formula unit, energy above the lowest 0.0 kJ/mol; a = 6.657 Å
   Li (0.250, 0.750, 0.250): 4 Bi at 2.88 Å, 4 Li at 2.88 Å
   Li (0.000, 0.000, 0.500): 4 Au at 2.88 Å, 4 Li at 2.88 Å, 6 Bi at 3.33 Å
   Bi (0.000, 0.000, 0.000): 10 Li at 2.88–3.33 Å, 4 Au at 2.88 Å
   Au (0.750, 0.250, 0.750): 4 Li at 2.88 Å, 4 Bi at 2.88 Å
b) Fm-3m, 69.9 Å³ per formula unit, energy above the lowest 12.0 kJ/mol; a = 6.539 Å
   Li (0.750, 0.750, 0.750): 4 Au at 2.83 Å, 4 Bi at 2.83 Å
   Bi (0.000, 0.500, 0.500): 8 Li at 2.83 Å, 6 Au at 3.27 Å
   Au (0.000, 0.000, 0.500): 8 Li at 2.83 Å, 6 Bi at 3.27 Å
c) Cmcm, 81.4 Å³ per formula unit, energy above the lowest 10.9 kJ/mol; a = 8.209 Å, b = 7.140 Å, c = 5.553 Å
   Li (0.179, 0.693, 0.250): 4 Bi at 2.82–3.15 Å, 3 Li at 2.95–3.12 Å, 4 Au at 2.99–3.28 Å
   Bi (0.000, 0.335, 0.250): 2 Au at 2.76 Å, 8 Li at 2.82–3.15 Å, 2 Bi at 3.64 Å
   Au (0.000, 0.000, 0.000): 2 Bi at 2.76 Å, 2 Au at 2.78 Å, 8 Li at 2.99–3.28 Å


Crystal structures (±0.05 eV per atom)

### Na2AuBi
Space group Cmcm (No. 63), 16 atoms in the conventional cell
Cell: a = 9.345 Å, b = 7.645 Å, c = 5.789 Å
Na ×8 at 0.6802 0.6698 0.2500
Bi ×4 at 0.5000 0.3064 0.2500
Au ×4 at 0.5000 0.0000 0.0000
Volume 103.4 Å³ per formula unit, formation energy -1.46 eV per formula unit

### Na2Bi5AuO11
Space group Pc (No. 7), 38 atoms in the conventional cell
Cell: a = 4.055 Å, b = 12.212 Å, c = 12.217 Å, β = 90.51 °
Na ×2 at 0.0399 0.4567 0.2065
Na ×2 at 0.0322 0.9587 0.2916
Bi ×2 at 0.5886 0.2955 0.7300
Bi ×2 at 0.5747 0.7966 0.7627
Bi ×2 at 0.5912 0.4826 0.4513
Bi ×2 at 0.5702 0.9848 0.0440
Bi ×2 at 0.9733 0.2467 0.0016
Au ×2 at 0.9410 0.7500 0.9988
O ×2 at 0.9837 0.2541 0.1709
O ×2 at 0.9278 0.3646 0.6155
O ×2 at 0.9811 0.9226 0.4945
O ×2 at 0.9067 0.8642 0.1142
O ×2 at 0.9852 0.5841 0.5036
O ×2 at 0.5568 0.4585 0.7894
O ×2 at 0.9138 0.8644 0.8834
O ×2 at 0.5472 0.9602 0.7081
O ×2 at 0.9816 0.2442 0.8325
O ×2 at 0.9341 0.6325 0.8850
O ×2 at 0.4727 0.7686 0.5162
Volume 302.5 Å³ per formula unit, formation energy -21.21 eV per formula unit